Crystal structures (computed, ±0.04 eV/atom)

La2U3O11
Space group Imm2 (No. 44), 32 atoms in the conventional cell
Cell: a = 5.537 Å, b = 18.966 Å, c = 3.886 Å
La ×4 at 0.0000 0.7998 0.9829
U ×4 at 0.0000 0.5948 0.9706
U ×2 at 0.0000 0.0000 0.0120
O ×8 at 0.7614 0.9055 0.9920
O ×4 at 0.7129 0.5000 0.0320
O ×8 at 0.2698 0.8135 0.4829
O ×2 at 0.0000 0.5000 0.6168
Volume 204.1 Å³ per formula unit, formation energy −3.440 eV/atom

Tl2PO3
Space group Pbca (No. 61), 48 atoms in the conventional cell
Cell: a = 5.365 Å, b = 13.023 Å, c = 12.416 Å
Tl ×8 at 0.5619 0.7170 0.3566
Tl ×8 at 0.0013 0.0783 0.6496
P ×8 at 0.5237 0.9357 0.5557
O ×8 at 0.3946 0.8412 0.5078
O ×8 at 0.4072 0.9669 0.6628
O ×8 at 0.8098 0.9223 0.5611
Volume 108.4 Å³ per formula unit, formation energy −1.621 eV/atom

* * *

Crystal structures (±1.2 kcal/mol per atom)

LiTl4Al4O12
Space group P1 (No. 1), 21 atoms in the conventional cell
Cell: a = 5.252 Å, b = 5.315 Å, c = 7.635 Å, α = 90.97 °, β = 91.60 °, γ = 90.55 °
Li ×1; neighbours 5 O at 1.73–2.42 Å
Al ×1; neighbours 6 O at 1.89–2.01 Å
Al ×1; neighbours 6 O at 1.85–2.09 Å
Al ×1; neighbours 6 O at 1.88–2.03 Å
Al ×1; neighbours 6 O at 1.88–2.05 Å
Tl ×1; neighbours 10 O at 2.18–3.09 Å
Tl ×1; neighbours 10 O at 2.23–3.11 Å
Tl ×1; neighbours 9 O at 2.22–3.02 Å
Tl ×1; neighbours 9 O at 2.18–3.08 Å
O ×1; neighbours 1 Li at 1.97 Å, 2 Al at 2.01–2.06 Å, 3 Tl at 2.21–2.81 Å
O ×1; neighbours 1 Li at 1.73 Å, 2 Al at 2.05–2.09 Å, 3 Tl at 2.18–2.64 Å
O ×1; neighbours 2 Al at 1.89 Å, 3 Tl at 2.21–2.92 Å
O ×1; neighbours 2 Al at 1.92 Å, 3 Tl at 2.27–2.57 Å
O ×1; neighbours 1 Li at 1.90 Å, 2 Al at 1.93–1.99 Å, 3 Tl at 2.23–3.02 Å
O ×1; neighbours 2 Al at 2.02 Å, 3 Tl at 2.20–3.08 Å, 1 Li at 2.42 Å
O ×1; neighbours 2 Al at 1.89–1.92 Å, 4 Tl at 2.18–3.09 Å
O ×1; neighbours 2 Al at 1.88–1.90 Å, 4 Tl at 2.22–3.06 Å
O ×1; neighbours 1 Li at 1.82 Å, 2 Al at 1.85–1.95 Å, 3 Tl at 2.51–2.74 Å
O ×1; neighbours 2 Al at 2.01 Å, 3 Tl at 2.18–2.59 Å
O ×1; neighbours 2 Al at 1.86 Å, 3 Tl at 2.22–2.69 Å
O ×1; neighbours 2 Al at 1.89–1.96 Å, 3 Tl at 2.23–3.11 Å
Volume 213.0 Å³ per formula unit, formation energy -961 kcal/mol

Ca2SiO4
Space group Cc (No. 9), 28 atoms in the conventional cell
Cell: a = 5.163 Å, b = 12.883 Å, c = 5.923 Å, β = 104.25 °
Ca ×4; neighbours 6 O at 2.28–2.55 Å
Ca ×4; neighbours 7 O at 2.25–2.93 Å
Si ×4; neighbours 4 O at 1.62–1.65 Å
O ×4; neighbours 1 Si at 1.62 Å, 3 Ca at 2.28–2.59 Å
O ×4; neighbours 1 Si at 1.62 Å, 3 Ca at 2.35–2.41 Å
O ×4; neighbours 1 Si at 1.65 Å, 4 Ca at 2.38–2.93 Å
O ×4; neighbours 1 Si at 1.63 Å, 3 Ca at 2.25–2.55 Å
Volume 95.5 Å³ per formula unit, formation energy -540 kcal/mol

NdO3
Space group P1 (No. 1), 8 atoms in the conventional cell
Cell: a = 3.810 Å, b = 3.877 Å, c = 7.042 Å, α = 91.76 °, β = 97.74 °, γ = 109.93 °
Nd ×1; neighbours 11 O at 2.34–3.24 Å
Nd ×1; neighbours 11 O at 2.27–2.82 Å
O ×1; neighbours 1 O at 1.48 Å, 4 Nd at 2.36–2.49 Å
O ×1; neighbours 1 O at 1.48 Å, 4 Nd at 2.48–2.62 Å
O ×1; neighbours 2 O at 1.45 Å, 4 Nd at 2.70–3.24 Å
O ×1; neighbours 1 O at 1.45 Å, 3 Nd at 2.48–2.61 Å
O ×1; neighbours 1 O at 1.45 Å, 3 Nd at 2.49–2.68 Å
O ×1; neighbours 4 Nd at 2.27–2.50 Å
Volume 48.3 Å³ per formula unit, formation energy -207 kcal/mol

K2Be3Mn2F12
Space group P2_1 (No. 4), 152 atoms in the conventional cell
Cell: a = 9.979 Å, b = 10.001 Å, c = 19.844 Å, β = 90.01 °
K: neighbours 7 to 12 F at 2.60–3.41 Å
Mn: neighbours 6 F at 2.03–2.19 Å
Be: neighbours 4 F at 1.52–1.56 Å
F: neighbours 1 Be at 1.52–1.56 Å, 1 Mn at 2.03–2.19 Å, 1 to 3 K at 2.60–3.41 Å
Volume 247.6 Å³ per formula unit, formation energy -1457 kcal/mol

Mg2Si3
Space group P1 (No. 1), 20 atoms in the conventional cell
Cell: a = 3.739 Å, b = 5.992 Å, c = 16.743 Å, α = 93.57 °, β = 92.86 °, γ = 97.80 °
Mg ×1; neighbours 8 Si at 2.72–3.02 Å, 2 Mg at 3.00–3.05 Å
Mg ×1; neighbours 7 Si at 2.58–2.92 Å, 2 Mg at 2.90–3.12 Å
Mg ×1; neighbours 7 Si at 2.71–3.09 Å, 3 Mg at 3.05–3.25 Å
Mg ×1; neighbours 6 Si at 2.77–3.04 Å, 3 Mg at 2.90–3.25 Å
Mg ×1; neighbours 7 Si at 2.68–3.13 Å, 2 Mg at 3.12–3.28 Å
Mg ×1; neighbours 8 Si at 2.68–3.01 Å, 2 Mg at 3.00–3.12 Å
Mg ×1; neighbours 6 Si at 2.62–3.00 Å, 3 Mg at 3.06–3.28 Å
Mg ×1; neighbours 6 Si at 2.77–3.02 Å, 3 Mg at 3.06–3.17 Å
Si ×1; neighbours 3 Si at 2.40–2.48 Å, 5 Mg at 2.77–3.09 Å
Si ×1; neighbours 3 Si at 2.42–2.48 Å, 4 Mg at 2.76–3.04 Å
Si ×1; neighbours 3 Si at 2.40–2.43 Å, 4 Mg at 2.79–3.06 Å
Si ×1; neighbours 3 Si at 2.39–2.42 Å, 4 Mg at 2.76–2.94 Å
Si ×1; neighbours 4 Si at 2.35–2.49 Å, 4 Mg at 2.78–3.13 Å
Si ×1; neighbours 2 Si at 2.41 Å, 6 Mg at 2.68–2.96 Å
Si ×1; neighbours 2 Si at 2.45–2.53 Å, 4 Mg at 2.77–3.11 Å
Si ×1; neighbours 3 Si at 2.41–2.53 Å, 4 Mg at 2.72–2.98 Å
Si ×1; neighbours 2 Si at 2.35–2.43 Å, 4 Mg at 2.58–2.85 Å
Si ×1; neighbours 3 Si at 2.41 Å, 4 Mg at 2.76–3.02 Å
Si ×1; neighbours 2 Si at 2.41–2.43 Å, 6 Mg at 2.71–3.01 Å
Si ×1; neighbours 2 Si at 2.39–2.49 Å, 6 Mg at 2.76–3.04 Å
Volume 92.6 Å³ per formula unit, formation energy 17 kcal/mol

Na9Li7V16O48
Space group C2 (No. 5), 160 atoms in the conventional cell
Cell: a = 10.160 Å, b = 9.017 Å, c = 22.033 Å, β = 96.22 °
Na ×2; neighbours 6 O at 2.34–2.62 Å
Na ×4; neighbours 7 O at 2.31–2.99 Å
Na ×2; neighbours 6 O at 2.32–2.61 Å
Na ×4; neighbours 6 O at 2.32–2.61 Å
Na ×4; neighbours 6 O at 2.31–2.60 Å
Na ×2; neighbours 6 O at 2.24–2.36 Å
Li ×4; neighbours 6 O at 2.13–2.20 Å
Li ×4; neighbours 6 O at 2.10–2.23 Å
Li ×2; neighbours 6 O at 2.13–2.20 Å
Li ×4; neighbours 6 O at 2.13–2.21 Å
V ×4; neighbours 4 O at 1.63–1.80 Å
V ×4; neighbours 4 O at 1.64–1.80 Å
V ×4; neighbours 4 O at 1.64–1.80 Å
V ×4; neighbours 4 O at 1.64–1.80 Å
V ×4; neighbours 4 O at 1.64–1.80 Å
V ×4; neighbours 4 O at 1.64–1.80 Å
V ×4; neighbours 4 O at 1.64–1.80 Å
V ×4; neighbours 4 O at 1.64–1.80 Å
O ×4; neighbours 2 V at 1.80 Å, 1 Na at 2.54 Å
O ×4; neighbours 2 V at 1.80 Å, 1 Na at 2.44 Å
O ×4; neighbours 2 V at 1.80 Å, 1 Na at 2.46 Å
O ×4; neighbours 2 V at 1.80 Å, 1 Na at 2.42 Å
O ×4; neighbours 1 V at 1.64 Å, 1 Li at 2.16 Å, 1 Na at 2.62 Å
O ×4; neighbours 2 V at 1.80 Å, 1 Na at 2.42 Å
O ×4; neighbours 1 V at 1.65 Å, 2 Li at 2.19 Å, 1 Na at 2.32 Å
O ×4; neighbours 1 V at 1.64 Å, 1 Li at 2.13 Å, 1 Na at 2.61 Å
O ×4; neighbours 1 V at 1.65 Å, 2 Li at 2.18 Å, 1 Na at 2.32 Å
O ×4; neighbours 1 V at 1.66 Å, 2 Li at 2.19–2.20 Å, 1 Na at 2.31 Å
O ×4; neighbours 1 V at 1.65 Å, 1 Li at 2.19 Å, 2 Na at 2.29–2.34 Å
O ×4; neighbours 1 V at 1.63 Å, 2 Na at 2.24–2.53 Å
O ×4; neighbours 1 V at 1.64 Å, 1 Li at 2.13 Å, 1 Na at 2.60 Å
O ×4; neighbours 1 V at 1.65 Å, 2 Li at 2.18–2.21 Å, 1 Na at 2.31 Å
O ×4; neighbours 1 V at 1.64 Å, 1 Li at 2.10 Å, 1 Na at 2.54 Å
O ×4; neighbours 1 V at 1.64 Å, 1 Li at 2.13 Å, 1 Na at 2.61 Å
O ×4; neighbours 1 V at 1.64 Å, 1 Li at 2.13 Å, 1 Na at 2.63 Å
O ×4; neighbours 1 V at 1.66 Å, 2 Li at 2.16–2.20 Å, 1 Na at 2.32 Å
O ×4; neighbours 1 V at 1.65 Å, 2 Li at 2.19 Å, 1 Na at 2.32 Å
O ×4; neighbours 1 V at 1.64 Å, 1 Li at 2.13 Å, 1 Na at 2.60 Å
O ×4; neighbours 1 V at 1.65 Å, 1 Li at 2.23 Å, 2 Na at 2.32–2.36 Å
O ×4; neighbours 2 V at 1.80 Å, 1 Na at 2.44 Å
O ×4; neighbours 2 V at 1.80 Å, 2 Na at 2.49–2.99 Å
O ×4; neighbours 2 V at 1.80 Å, 1 Na at 2.45 Å
Volume 1003.3 Å³ per formula unit, formation energy -4459 kcal/mol